Crystal structures (computed, from a machine-learned potential, ±0.05 eV per atom)

### ErP2O2
Space group P1 (No. 1), 20 atoms in the conventional cell
Cell: a = 6.528 Å, b = 6.729 Å, c = 9.038 Å, α = 106.27 °, β = 103.62 °, γ = 104.65 °
Er ×1 at 0.8300 0.2313 0.7899; neighbours 4 O at 2.17–2.41 Å
Er ×1 at 0.4178 0.0264 0.2024; neighbours 4 O at 2.16–2.40 Å
Er ×1 at 0.7471 0.7029 0.7099; neighbours 3 O at 2.18–2.24 Å, 2 P at 2.78 Å
Er ×1 at 0.9703 0.0674 0.3290; neighbours 5 O at 2.16–2.38 Å
P ×1 at 0.9201 0.5489 0.4027; neighbours 1 O at 1.60 Å, 1 P at 2.10 Å
P ×1 at 0.1102 0.5338 0.6191; neighbours 1 O at 1.61 Å, 1 P at 2.10 Å
P ×1 at 0.3021 0.3963 0.1218; neighbours 1 O at 1.60 Å, 1 P at 2.13 Å
P ×1 at 0.6215 0.8235 0.9874; neighbours 1 O at 1.69 Å, 1 P at 2.14 Å, 1 Er at 2.79 Å
P ×1 at 0.8520 0.6494 0.0188; neighbours 1 O at 1.66 Å, 1 P at 2.14 Å
P ×1 at 0.2860 0.2071 0.8847; neighbours 1 O at 1.60 Å, 1 P at 2.13 Å
P ×1 at 0.5512 0.8655 0.4837; neighbours 1 O at 1.66 Å, 1 P at 2.11 Å, 1 Er at 2.78 Å
P ×1 at 0.3921 0.1014 0.5290; neighbours 1 O at 1.69 Å, 1 P at 2.11 Å
O ×1 at 0.7591 0.2996 0.3022; neighbours 1 P at 1.60 Å, 2 Er at 2.28–2.35 Å
O ×1 at 0.0067 0.2797 0.5988; neighbours 1 P at 1.61 Å, 2 Er at 2.34–2.38 Å
O ×1 at 0.1763 0.2426 0.2033; neighbours 1 P at 1.60 Å, 2 Er at 2.27–2.40 Å
O ×1 at 0.6735 0.9737 0.8696; neighbours 1 P at 1.69 Å, 2 Er at 2.17–2.22 Å
O ×1 at 0.0878 0.8131 0.1695; neighbours 1 P at 1.66 Å, 2 Er at 2.16–2.32 Å
O ×1 at 0.0576 0.0000 0.8011; neighbours 1 P at 1.60 Å, 2 Er at 2.24–2.41 Å
O ×1 at 0.6472 0.8873 0.3326; neighbours 1 P at 1.66 Å, 2 Er at 2.16–2.24 Å
O ×1 at 0.5912 0.3501 0.6445; neighbours 1 P at 1.69 Å, 2 Er at 2.18–2.25 Å
Volume 87.0 Å³ per formula unit, formation energy -8.79 eV per formula unit

### LaTiTaO6
Space group Pna2_1 (No. 33), 36 atoms in the conventional cell
Cell: a = 10.916 Å, b = 5.439 Å, c = 7.533 Å
La ×4 at 0.4580 0.4578 0.7495; neighbours 9 O at 2.46–3.35 Å
Ta ×4 at 0.1457 0.4628 0.5032; neighbours 6 O at 1.88–2.15 Å
Ti ×4 at 0.6417 0.0359 0.9909; neighbours 6 O at 1.85–2.15 Å
O ×4 at 0.3561 0.0396 0.7499; neighbours 1 Ta at 1.95 Å, 1 Ti at 1.99 Å, 2 La at 2.53–3.35 Å
O ×4 at 0.2916 0.6326 0.5550; neighbours 1 Ta at 1.88 Å, 1 Ti at 2.00 Å, 1 La at 2.52 Å
O ×4 at 0.7874 0.8723 0.9475; neighbours 1 Ti at 1.85 Å, 1 Ta at 2.01 Å, 1 La at 2.56 Å
O ×4 at 0.6248 0.1494 0.7526; neighbours 1 Ti at 1.91 Å, 1 Ta at 1.99 Å, 1 La at 2.48 Å
O ×4 at 0.4729 0.2290 0.0362; neighbours 1 Ta at 1.96 Å, 1 Ti at 2.15 Å, 2 La at 2.46–2.50 Å
O ×4 at 0.9744 0.2737 0.4651; neighbours 1 Ti at 1.92 Å, 1 Ta at 2.15 Å, 2 La at 2.48–2.49 Å
Volume 111.8 Å³ per formula unit, formation energy -31.23 eV per formula unit

### CaIrO3
Space group Pnma (No. 62), 20 atoms in the conventional cell
Cell: a = 5.600 Å, b = 7.619 Å, c = 5.301 Å
Ca ×4 at 0.0634 0.7500 0.5189; neighbours 8 O at 2.26–2.67 Å
Ir ×4 at 0.0000 0.0000 0.0000; neighbours 6 O at 2.00–2.02 Å
O ×8 at 0.1966 0.4475 0.3087; neighbours 2 Ir at 2.01 Å, 3 Ca at 2.28–2.67 Å
O ×4 at 0.5397 0.2500 0.6061; neighbours 2 Ir at 2.00 Å, 2 Ca at 2.26–2.32 Å
Volume 56.5 Å³ per formula unit, formation energy -9.19 eV per formula unit

### Na4Ga2Ti2Si3S3O24
Space group P1 (No. 1), 114 atoms in the conventional cell
Cell: a = 8.609 Å, b = 8.659 Å, c = 21.663 Å, α = 89.02 °, β = 88.62 °, γ = 60.52 °
Na: neighbours 6 to 8 O at 2.22–2.99 Å
Ti: neighbours 6 O at 1.75–2.34 Å
Ga: neighbours 4 to 6 O at 1.78–2.28 Å
Si: neighbours 4 O at 1.57–1.69 Å
S: neighbours 4 O at 1.44–1.51 Å
O: neighbours 0 to 1 Si at 1.57–1.69 Å, 0 to 1 Ga at 1.78–2.28 Å, 0 to 2 Na at 2.22–2.99 Å, 0 to 1 S at 1.44–1.51 Å, 0 to 1 Ti at 1.75–2.34 Å
Volume 468.4 Å³ per formula unit, formation energy -91.36 eV per formula unit

### Sr5Ca3Mn3Ti5O24
Space group P1 (No. 1), 40 atoms in the conventional cell
Cell: a = 7.633 Å, b = 7.652 Å, c = 7.664 Å, α = 90.15 °, β = 90.02 °, γ = 90.02 °
Sr ×1 at 0.7501 0.7569 0.2469; neighbours 12 O at 2.48–3.00 Å
Sr ×1 at 0.7508 0.2511 0.2512; neighbours 12 O at 2.51–2.98 Å
Sr ×1 at 0.7509 0.7548 0.7598; neighbours 12 O at 2.53–3.09 Å
Sr ×1 at 0.7520 0.2496 0.7590; neighbours 12 O at 2.50–3.05 Å
Sr ×1 at 0.2484 0.7463 0.7501; neighbours 12 O at 2.50–3.05 Å
Ca ×1 at 0.2465 0.7384 0.2349; neighbours 12 O at 2.43–3.09 Å
Ca ×1 at 0.2481 0.2414 0.2340; neighbours 12 O at 2.47–3.07 Å
Ca ×1 at 0.2485 0.2400 0.7487; neighbours 12 O at 2.41–2.97 Å
Ti ×1 at 0.4957 0.4982 0.9982; neighbours 6 O at 1.90–1.98 Å
Ti ×1 at 0.0031 0.9980 0.4950; neighbours 6 O at 1.89–2.00 Å
Ti ×1 at 0.0011 0.4947 0.4995; neighbours 6 O at 1.87–2.01 Å
Ti ×1 at 0.4953 0.9970 0.4950; neighbours 6 O at 1.88–2.00 Å
Ti ×1 at 0.4971 0.4931 0.4991; neighbours 6 O at 1.86–2.02 Å
Mn ×1 at 0.0024 0.0009 0.9992; neighbours 6 O at 1.87–1.93 Å
Mn ×1 at 0.0015 0.4990 0.9997; neighbours 6 O at 1.88–1.93 Å
Mn ×1 at 0.4954 0.9997 0.9996; neighbours 6 O at 1.88–1.96 Å
O ×1 at 0.9921 0.0197 0.2462; neighbours 1 Mn at 1.90 Å, 1 Ti at 1.92 Å, 2 Sr at 2.56–2.73 Å, 2 Ca at 2.59–2.90 Å
O ×1 at 0.0291 0.4818 0.2464; neighbours 1 Mn at 1.91 Å, 1 Ti at 1.95 Å, 2 Ca at 2.49–2.57 Å, 2 Sr at 2.76–3.00 Å
O ×1 at 0.5090 0.0213 0.2465; neighbours 1 Mn at 1.90 Å, 1 Ti at 1.92 Å, 2 Sr at 2.55–2.74 Å, 2 Ca at 2.61–2.95 Å
O ×1 at 0.4723 0.4816 0.2497; neighbours 2 Ti at 1.92–1.94 Å, 2 Ca at 2.51–2.62 Å, 2 Sr at 2.76–2.99 Å
O ×1 at 0.0172 0.9891 0.7555; neighbours 1 Mn at 1.87 Å, 1 Ti at 2.00 Å, 3 Sr at 2.56–2.84 Å, 1 Ca at 2.61 Å
O ×1 at 0.9805 0.5162 0.7558; neighbours 1 Mn at 1.88 Å, 1 Ti at 1.98 Å, 3 Sr at 2.53–2.70 Å, 1 Ca at 2.94 Å
O ×1 at 0.4829 0.9876 0.7555; neighbours 1 Mn at 1.88 Å, 1 Ti at 2.00 Å, 3 Sr at 2.57–2.87 Å, 1 Ca at 2.63 Å
O ×1 at 0.5192 0.5182 0.7522; neighbours 2 Ti at 1.90–1.96 Å, 3 Sr at 2.53–2.72 Å, 1 Ca at 2.97 Å
O ×1 at 0.7518 0.0166 0.9902; neighbours 2 Mn at 1.92–1.96 Å, 4 Sr at 2.52–2.80 Å
O ×1 at 0.7541 0.4833 0.0206; neighbours 1 Mn at 1.90 Å, 1 Ti at 1.98 Å, 4 Sr at 2.51–2.89 Å
O ×1 at 0.2504 0.9777 0.0263; neighbours 2 Mn at 1.89–1.91 Å, 3 Ca at 2.43–2.93 Å, 1 Sr at 2.76 Å
O ×1 at 0.2463 0.5168 0.9821; neighbours 1 Mn at 1.88 Å, 1 Ti at 1.91 Å, 1 Sr at 2.50 Å, 3 Ca at 2.57–2.86 Å
O ×1 at 0.7506 0.9721 0.5100; neighbours 2 Ti at 1.94–1.96 Å, 4 Sr at 2.54–2.92 Å
O ×1 at 0.7510 0.5331 0.4807; neighbours 2 Ti at 1.94–1.97 Å, 4 Sr at 2.48–3.05 Å
O ×1 at 0.2499 0.0487 0.4913; neighbours 2 Ti at 1.91 Å, 3 Ca at 2.45–3.08 Å, 1 Sr at 3.05 Å
O ×1 at 0.2498 0.4656 0.5306; neighbours 2 Ti at 1.91 Å, 3 Ca at 2.41–3.09 Å, 1 Sr at 2.72 Å
O ×1 at 0.9883 0.7500 0.0205; neighbours 2 Mn at 1.93 Å, 3 Sr at 2.51–2.87 Å, 1 Ca at 2.57 Å
O ×1 at 0.0309 0.2491 0.9812; neighbours 2 Mn at 1.92 Å, 2 Ca at 2.44–2.55 Å, 2 Sr at 2.73–2.98 Å
O ×1 at 0.5110 0.7539 0.0184; neighbours 1 Mn at 1.89 Å, 1 Ti at 1.97 Å, 3 Sr at 2.53–2.87 Å, 1 Ca at 2.62 Å
O ×1 at 0.4752 0.2458 0.9821; neighbours 1 Mn at 1.89 Å, 1 Ti at 1.94 Å, 2 Ca at 2.49–2.60 Å, 2 Sr at 2.72–2.95 Å
O ×1 at 0.0390 0.7534 0.4803; neighbours 2 Ti at 1.89–2.01 Å, 1 Ca at 2.46 Å, 3 Sr at 2.61–3.07 Å
O ×1 at 0.9680 0.2526 0.5138; neighbours 2 Ti at 1.87–1.97 Å, 2 Sr at 2.50–2.61 Å, 2 Ca at 2.80–3.03 Å
O ×1 at 0.4607 0.7539 0.4787; neighbours 2 Ti at 1.88–2.02 Å, 1 Ca at 2.48 Å, 3 Sr at 2.64–3.09 Å
O ×1 at 0.5335 0.2528 0.5157; neighbours 2 Ti at 1.86–1.98 Å, 2 Sr at 2.50–2.62 Å, 2 Ca at 2.82–3.07 Å
Volume 447.7 Å³ per formula unit, formation energy -124.41 eV per formula unit

### Ba4Pd
Space group P2/m (No. 10), 5 atoms in the conventional cell
Cell: a = 7.449 Å, b = 4.583 Å, c = 7.726 Å, β = 90.36 °
Ba ×2 at 0.2329 0.5000 0.1679; neighbours 2 Pd at 3.15 Å, 12 Ba at 4.32–4.76 Å
Ba ×2 at 0.2498 0.0000 0.6778; neighbours 1 Pd at 3.12 Å, 12 Ba at 4.43–4.64 Å
Pd ×1 at 0.0000 0.0000 0.0000; neighbours 6 Ba at 3.12–3.15 Å
Volume 263.7 Å³ per formula unit, formation energy -1.25 eV per formula unit